# Crystal structure (calculated, ±1.2 kcal/mol per atom)

CaRh6As4
Space group P-6m2 (No. 187), 11 atoms in the conventional cell
Cell: a = 7.189 Å, c = 3.746 Å
Ca ×1 at 0.3333 0.6667 0.5000; neighbours 6 As at 3.00 Å, 12 Rh at 3.12–3.62 Å, 2 Ca at 3.75 Å
As ×3 at 0.1449 0.8551 0.0000; neighbours 6 Rh at 2.42–2.55 Å, 2 Ca at 3.00 Å
As ×1 at 0.6667 0.3333 0.5000; neighbours 9 Rh at 2.50 Å
Rh ×3 at 0.5334 0.4666 0.0000; neighbours 4 As at 2.42–2.50 Å, 6 Rh at 2.87–2.90 Å, 2 Ca at 3.12 Å
Rh ×3 at 0.8681 0.7362 0.5000; neighbours 5 As at 2.51–2.55 Å, 6 Rh at 2.84–2.90 Å, 2 Ca at 3.62 Å
Volume 167.6 Å³ per formula unit, formation energy -179 kcal/mol
Same arrangement of atoms: SrRh6As4